Relaxed crystal structures (calculated, ±1.2 kcal/mol per atom)

H2Si2O3
Space group P1 (No. 1), 70 atoms in the conventional cell
Cell: a = 8.509 Å, b = 10.431 Å, c = 12.605 Å, α = 75.70 °, β = 74.02 °, γ = 66.26 °
Si: neighbours 2 to 3 O at 1.60–1.90 Å, 0 to 1 Si at 2.33–2.43 Å, 0 to 1 H at 1.48 Å
H: neighbours 0 to 1 O at 0.96–1.03 Å, 0 to 1 Si at 1.48 Å
O: neighbours 0 to 2 H at 0.96–1.03 Å, 1 to 2 Si at 1.60–1.90 Å
Volume 97.3 Å³ per formula unit, formation energy -228 kcal/mol

H2Si2O3
Space group P1 (No. 1), 70 atoms in the conventional cell
Cell: a = 8.414 Å, b = 10.258 Å, c = 12.038 Å, α = 89.25 °, β = 73.22 °, γ = 70.02 °
Si: neighbours 2 to 3 O at 1.60–2.03 Å, 0 to 2 Si at 2.36–2.49 Å, 0 to 1 H at 1.45 Å
H: neighbours 0 to 1 O at 0.96–1.03 Å, 0 to 1 Si at 1.45 Å
O: neighbours 0 to 2 H at 0.96–1.03 Å, 1 to 2 Si at 1.60–2.03 Å
Volume 93.1 Å³ per formula unit, formation energy -230 kcal/mol

H2Si4O9
Space group P-1 (No. 2), 60 atoms in the conventional cell
Cell: a = 7.418 Å, b = 7.424 Å, c = 13.259 Å, α = 100.15 °, β = 96.58 °, γ = 90.40 °
Si ×2 at 0.9711 0.5250 0.2599; neighbours 4 O at 1.60–1.63 Å
Si ×2 at 0.4167 0.1414 0.2445; neighbours 4 O at 1.60 Å
Si ×2 at 0.3821 0.5521 0.2453; neighbours 4 O at 1.60 Å
Si ×2 at 0.9964 0.1043 0.2409; neighbours 4 O at 1.60 Å
Si ×2 at 0.4515 0.7930 0.0815; neighbours 4 O at 1.59–1.62 Å
Si ×2 at 0.8597 0.7556 0.0830; neighbours 4 O at 1.60–1.62 Å
Si ×2 at 0.7457 0.0811 0.4068; neighbours 4 O at 1.60 Å
Si ×2 at 0.7063 0.6858 0.4192; neighbours 4 O at 1.60–1.63 Å
H ×2 at 0.3359 0.8342 0.9247; neighbours 1 O at 0.96 Å
H ×2 at 0.0787 0.7194 0.9780; neighbours 1 O at 0.97 Å
H ×2 at 0.8999 0.2676 0.5437; neighbours 1 O at 0.96 Å
H ×2 at 0.7063 0.4713 0.5154; neighbours 1 O at 0.97 Å
O ×2 at 0.3028 0.7800 0.9810; neighbours 1 H at 0.96 Å, 1 Si at 1.62 Å
O ×2 at 0.9506 0.6926 0.9796; neighbours 1 H at 0.97 Å, 1 Si at 1.60 Å
O ×2 at 0.7905 0.2590 0.4959; neighbours 1 H at 0.96 Å, 1 Si at 1.61 Å
O ×2 at 0.6876 0.6022 0.5207; neighbours 1 H at 0.97 Å, 1 Si at 1.60 Å
O ×2 at 0.4423 0.8772 0.6570; neighbours 2 Si at 1.60 Å
O ×2 at 0.1163 0.3914 0.6353; neighbours 2 Si at 1.63 Å
O ×2 at 0.0930 0.9571 0.6651; neighbours 2 Si at 1.61 Å
O ×2 at 0.4690 0.3462 0.6662; neighbours 2 Si at 1.60–1.61 Å
O ×2 at 0.5277 0.0000 0.8533; neighbours 2 Si at 1.61 Å
O ×2 at 0.1113 0.3755 0.8319; neighbours 2 Si at 1.60–1.61 Å
O ×2 at 0.0760 0.0367 0.8629; neighbours 2 Si at 1.61 Å
O ×2 at 0.6231 0.3470 0.8528; neighbours 2 Si at 1.60 Å
O ×2 at 0.7308 0.9032 0.4587; neighbours 2 Si at 1.60 Å
O ×2 at 0.6454 0.7449 0.0451; neighbours 2 Si at 1.59–1.61 Å
O ×2 at 0.0710 0.6925 0.7699; neighbours 2 Si at 1.61 Å
O ×2 at 0.5659 0.6587 0.7850; neighbours 2 Si at 1.61 Å
O ×2 at 0.8147 0.4333 0.7143; neighbours 2 Si at 1.60 Å
O ×2 at 0.7872 0.9031 0.7358; neighbours 2 Si at 1.60 Å
Volume 178.4 Å³ per formula unit, formation energy -946 kcal/mol

H2Si2O3
Space group Cc (No. 9), 140 atoms in the conventional cell
Cell: a = 17.252 Å, b = 8.298 Å, c = 13.952 Å, β = 119.60 °
Si ×4 at 0.4915 0.2265 0.1194; neighbours 3 O at 1.63–1.90 Å
Si ×4 at 0.4894 0.2690 0.3716; neighbours 3 O at 1.70–1.85 Å
Si ×4 at 0.1758 0.9343 0.2281; neighbours 3 O at 1.64–1.81 Å
Si ×4 at 0.3362 0.4671 0.2817; neighbours 3 O at 1.71–1.81 Å
Si ×4 at 0.1279 0.3079 0.1970; neighbours 3 O at 1.66–1.82 Å
Si ×4 at 0.3978 0.8695 0.2992; neighbours 3 O at 1.77–1.82 Å
Si ×4 at 0.6155 0.8034 0.4361; neighbours 3 O at 1.64–1.93 Å
Si ×4 at 0.3934 0.8016 0.0445; neighbours 3 O at 1.65–1.97 Å
Si ×4 at 0.6990 0.4542 0.4845; neighbours 3 O at 1.64–1.82 Å
Si ×4 at 0.3112 0.4450 0.0232; neighbours 3 O at 1.65–1.84 Å
H ×4 at 0.5233 0.5130 0.1500; neighbours 1 O at 0.97 Å
H ×4 at 0.2719 0.7278 0.2345; neighbours 1 O at 1.00 Å
H ×4 at 0.5084 0.7317 0.2193; neighbours 1 O at 0.98 Å
H ×4 at 0.4871 0.6298 0.3343; neighbours 1 O at 1.01 Å
H ×4 at 0.6218 0.2654 0.5321; neighbours 1 O at 0.99 Å
H ×4 at 0.5474 0.1000 0.2898; neighbours 1 O at 0.97 Å
H ×4 at 0.2232 0.7635 0.3835; neighbours 1 O at 0.99 Å
H ×4 at 0.2223 0.4178 0.1103; neighbours 1 O at 0.98 Å
H ×4 at 0.1863 0.4634 0.3629; neighbours 1 O at 1.01 Å
H ×4 at 0.3363 0.9828 0.1268; neighbours 1 O at 1.00 Å
O ×4 at 0.5562 0.4144 0.1561; neighbours 1 H at 0.97 Å, 2 Si at 1.80–1.84 Å
O ×4 at 0.4450 0.4501 0.3121; neighbours 2 Si at 1.70 Å
O ×4 at 0.1749 0.1297 0.2428; neighbours 2 Si at 1.64–1.66 Å
O ×4 at 0.3332 0.6840 0.2635; neighbours 1 H at 1.00 Å, 2 Si at 1.81 Å
O ×4 at 0.5139 0.7491 0.1536; neighbours 1 H at 0.98 Å, 2 Si at 1.82–1.92 Å
O ×4 at 0.4971 0.7498 0.3372; neighbours 1 H at 1.01 Å, 2 Si at 1.82–1.87 Å
O ×4 at 0.6424 0.6174 0.4246; neighbours 2 Si at 1.64 Å
O ×4 at 0.3619 0.6217 0.0623; neighbours 2 Si at 1.65 Å
O ×4 at 0.3951 0.3165 0.0702; neighbours 2 Si at 1.63–1.65 Å
O ×4 at 0.6046 0.3345 0.4671; neighbours 1 H at 0.99 Å, 2 Si at 1.82–1.85 Å
O ×4 at 0.5158 0.2018 0.2667; neighbours 1 H at 0.97 Å, 2 Si at 1.82–1.90 Å
O ×4 at 0.1955 0.8717 0.3629; neighbours 1 H at 0.99 Å, 2 Si at 1.80 Å
O ×4 at 0.2863 0.4264 0.1365; neighbours 1 H at 0.98 Å, 2 Si at 1.80–1.84 Å
O ×4 at 0.6336 0.8905 0.3206; neighbours 1 H at 1.01 Å, 2 Si at 1.81–1.93 Å
O ×4 at 0.3850 0.9028 0.1667; neighbours 1 H at 1.00 Å, 2 Si at 1.77–1.97 Å
Volume 86.8 Å³ per formula unit, formation energy -217 kcal/mol

H2Si2O3
Space group P1 (No. 1), 70 atoms in the conventional cell
Cell: a = 8.785 Å, b = 8.883 Å, c = 12.750 Å, α = 81.81 °, β = 78.59 °, γ = 76.78 °
Si: neighbours 1 to 3 O at 1.59–1.92 Å, 0 to 2 Si at 2.37–2.64 Å, 0 to 1 H at 1.45 Å
H: neighbours 0 to 1 O at 0.96–1.07 Å, 0 to 1 Si at 1.45 Å
O: neighbours 1 to 3 Si at 1.59–1.92 Å, 0 to 1 H at 0.96–1.07 Å
Volume 94.5 Å³ per formula unit, formation energy -256 kcal/mol

H2Si2O3
Space group P1 (No. 1), 70 atoms in the conventional cell
Cell: a = 8.245 Å, b = 10.221 Å, c = 10.561 Å, α = 86.78 °, β = 70.78 °, γ = 74.36 °
Si: neighbours 1 to 3 O at 1.60–1.92 Å, 0 to 2 Si at 2.31–2.62 Å, 0 to 1 H at 1.45 Å
H: neighbours 0 to 1 O at 0.96–1.04 Å, 0 to 1 Si at 1.45 Å
O: neighbours 0 to 1 H at 0.96–1.04 Å, 1 to 2 Si at 1.60–1.92 Å
Volume 80.9 Å³ per formula unit, formation energy -238 kcal/mol

H2Si2O3
Space group P1 (No. 1), 70 atoms in the conventional cell
Cell: a = 9.140 Å, b = 9.436 Å, c = 10.303 Å, α = 84.27 °, β = 75.66 °, γ = 79.17 °
Si: neighbours 1 to 3 O at 1.58–1.96 Å, 0 to 3 Si at 2.31–2.53 Å, 0 to 1 H at 1.44–1.46 Å
H: neighbours 0 to 1 O at 0.96–1.02 Å, 0 to 1 Si at 1.44–1.46 Å
O: neighbours 0 to 2 H at 0.96–1.02 Å, 1 to 3 Si at 1.58–1.96 Å
Volume 84.4 Å³ per formula unit, formation energy -247 kcal/mol

H2Si4O9
Space group Cc (No. 9), 120 atoms in the conventional cell
Cell: a = 10.380 Å, b = 10.688 Å, c = 13.076 Å, β = 99.08 °
Si ×4 at 0.6214 0.5019 0.4966; neighbours 4 O at 1.61 Å
Si ×4 at 0.6249 0.9067 0.4960; neighbours 4 O at 1.59–1.63 Å
Si ×4 at 0.8228 0.7032 0.4704; neighbours 4 O at 1.60–1.62 Å
Si ×4 at 0.4247 0.6979 0.5245; neighbours 4 O at 1.60 Å
Si ×4 at 0.4852 0.0933 0.3210; neighbours 4 O at 1.60–1.62 Å
Si ×4 at 0.6992 0.2964 0.3553; neighbours 4 O at 1.60–1.62 Å
Si ×4 at 0.5512 0.7011 0.1432; neighbours 4 O at 1.60–1.62 Å
Si ×4 at 0.7626 0.9081 0.1710; neighbours 4 O at 1.59–1.62 Å
H ×4 at 0.3663 0.9733 0.2084; neighbours 1 O at 0.97 Å
H ×4 at 0.4391 0.5903 0.2557; neighbours 1 O at 0.97 Å
H ×4 at 0.8064 0.0621 0.8419; neighbours 1 O at 0.96 Å
H ×4 at 0.8517 0.7212 0.7569; neighbours 1 O at 0.98 Å
O ×4 at 0.4394 0.0300 0.2101; neighbours 1 H at 0.97 Å, 1 Si at 1.60 Å
O ×4 at 0.2861 0.8400 0.2696; neighbours 1 H at 0.98 Å, 1 Si at 1.61 Å
O ×4 at 0.4756 0.6702 0.2392; neighbours 1 H at 0.97 Å, 1 Si at 1.62 Å
O ×4 at 0.8108 0.9822 0.2783; neighbours 1 H at 0.96 Å, 1 Si at 1.62 Å
O ×4 at 0.5484 0.0061 0.9077; neighbours 2 Si at 1.59–1.61 Å
O ×4 at 0.6296 0.5822 0.8961; neighbours 2 Si at 1.61 Å
O ×4 at 0.6184 0.4191 0.5994; neighbours 2 Si at 1.61 Å
O ×4 at 0.7028 0.9880 0.5883; neighbours 2 Si at 1.60 Å
O ×4 at 0.3620 0.8417 0.8626; neighbours 2 Si at 1.60–1.62 Å
O ×4 at 0.7893 0.7668 0.9535; neighbours 2 Si at 1.60 Å
O ×4 at 0.9522 0.7367 0.5496; neighbours 2 Si at 1.60 Å
O ×4 at 0.3902 0.6540 0.6348; neighbours 2 Si at 1.61 Å
O ×4 at 0.6592 0.1974 0.6867; neighbours 2 Si at 1.59 Å
O ×4 at 0.5909 0.8018 0.8063; neighbours 2 Si at 1.60 Å
O ×4 at 0.2445 0.9048 0.0203; neighbours 2 Si at 1.61 Å
O ×4 at 0.5259 0.1877 0.0387; neighbours 2 Si at 1.60 Å
O ×4 at 0.7337 0.8274 0.4460; neighbours 2 Si at 1.62 Å
O ×4 at 0.4883 0.5814 0.4715; neighbours 2 Si at 1.61 Å
Volume 179.1 Å³ per formula unit, formation energy -947 kcal/mol